Relaxed crystal structures (computed, machine-learned potential, ±1.2 kcal/mol per atom)

### USiS
Space group P4/nmm (No. 129), 6 atoms in the conventional cell
Cell: a = 4.080 Å, c = 7.199 Å
U ×2; neighbours 4 S at 2.71 Å, 5 Si at 2.79–3.00 Å
Si ×2; neighbours 5 U at 2.79–3.00 Å
S ×2; neighbours 4 U at 2.71 Å
Volume 59.9 Å³ per formula unit, formation energy -38 kcal/mol
Same arrangement of atoms: PrTeCl

### TmOsB4
Space group Pbam (No. 55), 24 atoms in the conventional cell
Cell: a = 5.909 Å, b = 11.429 Å, c = 3.523 Å
Tm ×4; neighbours 14 B at 2.61–2.75 Å, 4 Os at 2.94–3.10 Å, 5 Tm at 3.52–3.75 Å
B ×4; neighbours 3 B at 1.74–1.86 Å, 2 Os at 2.31 Å, 4 Tm at 2.68–2.75 Å
B ×4; neighbours 3 B at 1.77–1.86 Å, 2 Os at 2.24 Å, 4 Tm at 2.70–2.75 Å
B ×4; neighbours 3 B at 1.73–1.84 Å, 2 Os at 2.32 Å, 4 Tm at 2.71–2.73 Å
B ×4; neighbours 3 B at 1.72–1.74 Å, 4 Os at 2.38–2.39 Å, 2 Tm at 2.61 Å
Os ×4; neighbours 10 B at 2.24–2.39 Å, 3 Os at 2.71–3.52 Å, 4 Tm at 2.94–3.10 Å
Volume 59.5 Å³ per formula unit, formation energy -85 kcal/mol

### Cu2HgSnTe4
Space group I-42m (No. 121), 16 atoms in the conventional cell
Cell: a = 6.200 Å, c = 12.224 Å
Cu ×4; neighbours 4 Te at 2.57 Å
Sn ×2; neighbours 4 Te at 2.76 Å
Hg ×2; neighbours 4 Te at 2.80 Å
Te ×8; neighbours 2 Cu at 2.57 Å, 1 Sn at 2.76 Å, 1 Hg at 2.80 Å
Volume 235.0 Å³ per formula unit, formation energy -41 kcal/mol
Same arrangement of atoms: Cu2InFeSe4, MnCu2SnTe4, Cu2FeGeS4, Fe2AgGaTe4

### Sr6Bi2O11
Space group P-1 (No. 2), 38 atoms in the conventional cell
Cell: a = 8.562 Å, b = 8.567 Å, c = 8.610 Å, α = 90.42 °, β = 91.48 °, γ = 90.07 °
Sr ×2; neighbours 5 O at 2.35–2.50 Å
Sr ×2; neighbours 8 O at 2.45–3.37 Å
Sr ×2; neighbours 7 O at 2.48–3.02 Å
Sr ×2; neighbours 6 O at 2.37–2.56 Å
Sr ×2; neighbours 6 O at 2.44–2.99 Å
Sr ×2; neighbours 6 O at 2.45–2.72 Å
Bi ×2; neighbours 5 O at 2.02–2.07 Å
Bi ×2; neighbours 6 O at 2.09–2.11 Å
O ×2; neighbours 1 Bi at 2.09 Å, 4 Sr at 2.37–2.76 Å
O ×2; neighbours 1 Bi at 2.02 Å, 3 Sr at 2.40–2.72 Å
O ×2; neighbours 1 Bi at 2.06 Å, 3 Sr at 2.45–2.55 Å
O ×2; neighbours 1 Bi at 2.09 Å, 3 Sr at 2.35–2.62 Å
O ×2; neighbours 1 Bi at 2.05 Å, 4 Sr at 2.47–3.37 Å
O ×2; neighbours 1 Bi at 2.09 Å, 4 Sr at 2.40–2.99 Å
O ×2; neighbours 1 Bi at 2.06 Å, 3 Sr at 2.48–2.62 Å
O ×2; neighbours 1 Bi at 2.11 Å, 4 Sr at 2.42–2.72 Å
O ×2; neighbours 1 Bi at 2.09 Å, 3 Sr at 2.40–2.65 Å
O ×2; neighbours 1 Bi at 2.10 Å, 4 Sr at 2.45–3.33 Å
O ×2; neighbours 1 Bi at 2.07 Å, 3 Sr at 2.50–2.62 Å
Volume 315.6 Å³ per formula unit, formation energy -1048 kcal/mol

### Li6Ni7TiO16
Space group P1 (No. 1), 30 atoms in the conventional cell
Cell: a = 6.358 Å, b = 6.445 Å, c = 7.673 Å, α = 76.23 °, β = 65.58 °, γ = 70.95 °
Li ×1; neighbours 6 O at 1.98–2.21 Å
Li ×1; neighbours 6 O at 2.02–2.29 Å
Li ×1; neighbours 6 O at 2.00–2.21 Å
Li ×1; neighbours 6 O at 2.01–2.19 Å
Li ×1; neighbours 6 O at 2.00–2.16 Å
Li ×1; neighbours 6 O at 1.94–2.35 Å
Ti ×1; neighbours 6 O at 1.87–2.07 Å
Ni ×1; neighbours 6 O at 1.86–2.05 Å
Ni ×1; neighbours 6 O at 1.87–2.16 Å
Ni ×1; neighbours 6 O at 1.86–2.12 Å
Ni ×1; neighbours 6 O at 1.84–1.90 Å
Ni ×1; neighbours 6 O at 1.87–2.10 Å
Ni ×1; neighbours 6 O at 1.86–2.11 Å
Ni ×1; neighbours 6 O at 1.88–2.10 Å
O ×1; neighbours 1 Ti at 1.87 Å, 2 Li at 1.99–2.05 Å, 2 Ni at 2.05–2.11 Å
O ×1; neighbours 3 Ni at 1.86–2.10 Å, 2 Li at 2.03–2.11 Å
O ×1; neighbours 3 Ni at 1.87–1.90 Å, 2 Li at 2.11–2.21 Å
O ×1; neighbours 2 Ni at 1.89–2.12 Å, 1 Ti at 1.90 Å, 2 Li at 2.03–2.14 Å
O ×1; neighbours 3 Ni at 1.88–2.04 Å, 3 Li at 2.00–2.35 Å
O ×1; neighbours 3 Ni at 1.90–1.97 Å, 3 Li at 2.15–2.21 Å
O ×1; neighbours 3 Ni at 1.84–2.05 Å, 2 Li at 1.98–2.00 Å
O ×1; neighbours 2 Ni at 1.92–2.10 Å, 1 Ti at 1.95 Å, 3 Li at 2.04–2.15 Å
O ×1; neighbours 2 Ni at 1.90–1.92 Å, 1 Ti at 2.00 Å, 2 Li at 2.12–2.21 Å
O ×1; neighbours 3 Ni at 1.86–2.09 Å, 2 Li at 2.02 Å
O ×1; neighbours 3 Ni at 1.86–2.08 Å, 2 Li at 2.08–2.17 Å
O ×1; neighbours 3 Ni at 1.88–1.92 Å, 2 Li at 2.16 Å
O ×1; neighbours 2 Ni at 1.89–1.93 Å, 3 Li at 2.05–2.29 Å, 1 Ti at 2.07 Å
O ×1; neighbours 3 Ni at 1.86–2.06 Å, 2 Li at 2.01–2.03 Å
O ×1; neighbours 3 Ni at 1.88–1.91 Å, 2 Li at 2.10–2.20 Å
O ×1; neighbours 2 Ni at 1.88–2.16 Å, 2 Li at 1.94–2.07 Å, 1 Ti at 1.96 Å
Volume 268.7 Å³ per formula unit, formation energy -1135 kcal/mol

### Ba2YCl7
Space group C2/c (No. 15), 40 atoms in the conventional cell
Cell: a = 16.248 Å, b = 8.011 Å, c = 10.011 Å, β = 127.66 °
Ba ×8; neighbours 9 Cl at 3.04–3.47 Å
Y ×4; neighbours 9 Cl at 2.70–3.25 Å
Cl ×8; neighbours 1 Y at 2.70 Å, 3 Ba at 3.09–3.17 Å
Cl ×8; neighbours 2 Y at 2.76–3.25 Å, 2 Ba at 3.21–3.25 Å
Cl ×8; neighbours 1 Y at 2.79 Å, 3 Ba at 3.16–3.47 Å
Cl ×4; neighbours 1 Y at 2.89 Å, 2 Ba at 3.04 Å
Volume 257.9 Å³ per formula unit, formation energy -649 kcal/mol

### CaNiWP2O9
Space group Pnma (No. 62), 56 atoms in the conventional cell
Cell: a = 14.184 Å, b = 6.523 Å, c = 7.411 Å
Ca ×4; neighbours 7 O at 2.32–2.74 Å
Ni ×4; neighbours 6 O at 2.05–2.09 Å
P ×4; neighbours 4 O at 1.51–1.53 Å
P ×4; neighbours 4 O at 1.52–1.57 Å
W ×4; neighbours 6 O at 1.84–2.16 Å
O ×8; neighbours 1 P at 1.52 Å, 1 Ni at 2.05 Å, 1 Ca at 2.32 Å
O ×4; neighbours 1 P at 1.51 Å, 2 Ni at 2.06 Å
O ×4; neighbours 1 W at 1.84 Å, 2 Ni at 2.09 Å, 1 Ca at 2.74 Å
O ×4; neighbours 1 P at 1.56 Å, 1 W at 2.11 Å, 1 Ca at 2.39 Å
O ×8; neighbours 1 P at 1.53 Å, 1 W at 2.08 Å, 1 Ca at 2.47 Å
O ×4; neighbours 1 P at 1.57 Å, 1 W at 2.16 Å, 1 Ca at 2.71 Å
O ×4; neighbours 1 P at 1.52 Å, 1 W at 1.96 Å
Volume 171.4 Å³ per formula unit, formation energy -782 kcal/mol

### Sr2Fe2P3O12F2
Space group P1 (No. 1), 42 atoms in the conventional cell
Cell: a = 7.916 Å, b = 8.606 Å, c = 8.751 Å, α = 101.92 °, β = 114.57 °, γ = 90.24 °
Sr ×1; neighbours 6 O at 2.47–3.29 Å, 3 F at 2.48–2.53 Å
Sr ×1; neighbours 3 F at 2.48–2.57 Å, 6 O at 2.50–3.34 Å
Sr ×1; neighbours 7 O at 2.51–3.27 Å, 3 F at 2.60–2.65 Å
Sr ×1; neighbours 7 O at 2.52–3.27 Å, 3 F at 2.59–2.69 Å
Fe ×1; neighbours 5 O at 1.91–2.01 Å, 1 F at 2.05 Å
Fe ×1; neighbours 5 O at 1.91–2.03 Å, 1 F at 2.05 Å
Fe ×1; neighbours 5 O at 1.85–1.93 Å, 1 F at 2.12 Å
Fe ×1; neighbours 5 O at 1.86–1.99 Å, 1 F at 2.09 Å
P ×1; neighbours 4 O at 1.51–1.57 Å
P ×1; neighbours 4 O at 1.51–1.58 Å
P ×1; neighbours 4 O at 1.51–1.57 Å
P ×1; neighbours 4 O at 1.51–1.54 Å
P ×1; neighbours 4 O at 1.52–1.54 Å
P ×1; neighbours 4 O at 1.52–1.55 Å
O ×1; neighbours 1 P at 1.57 Å, 2 Sr at 2.65–3.34 Å
O ×1; neighbours 1 P at 1.58 Å, 2 Sr at 2.60–3.29 Å
O ×1; neighbours 1 P at 1.53 Å, 1 Fe at 1.99 Å, 1 Sr at 2.71 Å
O ×1; neighbours 1 P at 1.53 Å, 1 Fe at 1.98 Å, 1 Sr at 2.70 Å
O ×1; neighbours 1 P at 1.57 Å, 1 Fe at 1.89 Å, 2 Sr at 2.95–3.27 Å
O ×1; neighbours 1 P at 1.54 Å, 1 Fe at 1.95 Å, 2 Sr at 2.88–3.27 Å
O ×1; neighbours 1 P at 1.51 Å, 2 Sr at 2.50–2.51 Å
O ×1; neighbours 1 P at 1.51 Å, 2 Sr at 2.47–2.52 Å
O ×1; neighbours 1 P at 1.53 Å, 1 Fe at 1.98 Å, 1 Sr at 2.76 Å
O ×1; neighbours 1 P at 1.53 Å, 1 Fe at 1.98 Å, 1 Sr at 2.68 Å
O ×1; neighbours 1 P at 1.52 Å, 1 Fe at 1.99 Å, 1 Sr at 2.54 Å
O ×1; neighbours 1 P at 1.55 Å, 1 Fe at 1.92 Å, 1 Sr at 2.57 Å
O ×1; neighbours 1 P at 1.54 Å, 1 Fe at 1.93 Å, 1 Sr at 2.65 Å
O ×1; neighbours 1 P at 1.52 Å, 1 Fe at 1.99 Å, 1 Sr at 2.61 Å
O ×1; neighbours 1 P at 1.53 Å, 1 Fe at 1.95 Å, 1 Sr at 2.72 Å
O ×1; neighbours 1 P at 1.52 Å, 1 Fe at 1.94 Å, 1 Sr at 2.78 Å
O ×1; neighbours 1 P at 1.51 Å, 1 Fe at 1.86 Å
O ×1; neighbours 1 P at 1.53 Å, 1 Fe at 1.85 Å
O ×1; neighbours 1 P at 1.54 Å, 1 Fe at 1.90 Å, 1 Sr at 2.64 Å
O ×1; neighbours 1 P at 1.52 Å, 1 Fe at 1.95 Å, 1 Sr at 2.60 Å
O ×1; neighbours 1 P at 1.52 Å, 1 Fe at 2.03 Å, 1 Sr at 2.55 Å
O ×1; neighbours 1 P at 1.52 Å, 1 Fe at 2.01 Å, 1 Sr at 2.53 Å
O ×1; neighbours 1 P at 1.51 Å, 1 Fe at 1.91 Å
O ×1; neighbours 1 P at 1.51 Å, 1 Fe at 1.91 Å
F ×1; neighbours 1 Fe at 2.12 Å, 3 Sr at 2.51–2.69 Å
F ×1; neighbours 1 Fe at 2.09 Å, 3 Sr at 2.53–2.65 Å
F ×1; neighbours 1 Fe at 2.05 Å, 3 Sr at 2.48–2.64 Å
F ×1; neighbours 1 Fe at 2.05 Å, 3 Sr at 2.48–2.62 Å
Volume 263.9 Å³ per formula unit, formation energy -1282 kcal/mol